Relaxed crystal structures (calculated, ±5 kJ/mol per atom)

### Mg3C
Space group P2_1/m (No. 11), 8 atoms in the conventional cell
Cell: a = 6.024 Å, b = 3.299 Å, c = 6.787 Å, β = 106.80 °
Mg ×2 at 0.4502 0.7500 0.6884; neighbours 2 C at 2.33 Å, 11 Mg at 2.69–3.30 Å
Mg ×2 at 0.8923 0.7500 0.6402; neighbours 2 C at 2.28 Å, 11 Mg at 2.78–3.30 Å
Mg ×2 at 0.8099 0.7500 0.0333; neighbours 3 C at 2.29–2.66 Å, 10 Mg at 2.69–3.30 Å
C ×2 at 0.2663 0.7500 0.2116; neighbours 7 Mg at 2.28–2.66 Å
Volume 64.6 Å³ per formula unit, formation energy 132 kJ/mol

---

### LiCoPO4
Space group Pna2_1 (No. 33), 28 atoms in the conventional cell
Cell: a = 10.991 Å, b = 5.965 Å, c = 4.905 Å
Li ×4 at 0.5670 0.2151 0.4903; neighbours 4 O at 1.93–2.06 Å
Co ×4 at 0.1667 0.0323 0.9911; neighbours 4 O at 1.95–1.99 Å
P ×4 at 0.5879 0.7330 0.4971; neighbours 4 O at 1.53 Å
O ×4 at 0.1606 0.5585 0.4098; neighbours 1 P at 1.54 Å, 1 Co at 1.95 Å, 1 Li at 1.97 Å
O ×4 at 0.3529 0.4838 0.8882; neighbours 1 P at 1.54 Å, 1 Co at 1.98 Å, 1 Li at 2.06 Å
O ×4 at 0.0422 0.2583 0.8853; neighbours 1 P at 1.54 Å, 1 Li at 1.96 Å, 1 Co at 1.99 Å
O ×4 at 0.4149 0.2810 0.3092; neighbours 1 P at 1.53 Å, 1 Li at 1.93 Å, 1 Co at 1.96 Å
Volume 80.4 Å³ per formula unit, formation energy -1530 kJ/mol